Mixtures of solids and their lowest-energy products at 0 K (computed)

EuF3 + Co: no products of lower energy found
Ga2O3 + 3 Ca ⟶ 2 Ga + 3 CaO   -807 ± 15 kJ/mol


Relaxed crystal structures (±3 kJ/mol per atom)

Eu5Si3O12F
Space group P6_3/m (No. 176), 42 atoms in the conventional cell
Cell: a = 9.533 Å, c = 7.040 Å
Eu ×6 at 0.2485 0.9931 0.2500; neighbours 6 O at 2.28–2.45 Å, 1 F at 2.40 Å
Eu ×4 at 0.3333 0.6667 0.9987; neighbours 9 O at 2.48–2.92 Å
Si ×6 at 0.0209 0.3842 0.7500; neighbours 4 O at 1.61–1.63 Å
O ×6 at 0.5804 0.4768 0.2500; neighbours 1 Si at 1.63 Å, 3 Eu at 2.28–2.60 Å
O ×12 at 0.9114 0.6717 0.0688; neighbours 1 Si at 1.63 Å, 3 Eu at 2.36–2.92 Å
O ×6 at 0.4667 0.1742 0.7500; neighbours 1 Si at 1.61 Å, 3 Eu at 2.45–2.48 Å
F ×2 at 0.0000 0.0000 0.7500; neighbours 3 Eu at 2.40 Å
Volume 277.0 Å³ per formula unit, formation energy -7128 kJ/mol
Same arrangement of atoms: Pb5As3O12F, Pb5V3O12F, Ca5P3O12F, Ba5Mn3O12F

Rb3EuF6
Space group Fm-3m (No. 225), 40 atoms in the conventional cell
Cell: a = 9.620 Å
Rb ×8 at 0.7500 0.2500 0.2500; neighbours 12 F at 3.41 Å
Rb ×4 at 0.0000 0.0000 0.0000; neighbours 6 F at 2.61 Å
Eu ×4 at 0.5000 0.0000 0.0000; neighbours 6 F at 2.20 Å
F ×24 at 0.7289 0.0000 0.0000; neighbours 1 Eu at 2.20 Å, 5 Rb at 2.61–3.41 Å
Volume 222.6 Å³ per formula unit, formation energy -3223 kJ/mol
Same arrangement of atoms: Rb3InF6, Ca3WO6, Cs3ScCl6, K3GaCl6


Mixtures of solids and their lowest-energy products at 0 K

EuF2 + Nd: no products of lower energy found

PbBr2 + LaBr3: no products of lower energy found

8 Tl2O3 + 4 Cs2O ⟶ Cs3TlO3 + 5 CsTl3O5
Formation energies (kJ/mol): Tl2O3 -409.0; Cs2O -339.2; Cs3TlO3 -880.6; CsTl3O5 -881.6.
ΔE = 1×(-880.6) + 5×(-881.6) − 8×(-409.0) − 4×(-339.2) ≈ -660 ± 60 kJ/mol

EuS + Ir: no products of lower energy found

9 GeSe2 + 18 Cu ⟶ Ge + 2 Cu3Ge + 6 Cu2GeSe3
Formation energies (kJ/mol): GeSe2 -93.7; Cu 0.0; Ge 0.0; Cu3Ge -19.6; Cu2GeSe3 -206.0.
ΔE = 1×(0.0) + 2×(-19.6) + 6×(-206.0) − 9×(-93.7) − 18×(0.0) ≈ -432 ± 150 kJ/mol

PtCl2 + GaCl3: no products of lower energy found

BeF2 + SmF3: no products of lower energy found

WO3 + 2 Tb ⟶ W + Tb2O3
Formation energies (kJ/mol): WO3 -851; Tb 0; W 0; Tb2O3 -1860.
ΔE = 1×(0) + 1×(-1860) − 1×(-851) − 2×(0) = -1009 ± 11 kJ/mol


EuF3 + PdF4: no products of lower energy found
Rh2S3 + Ga2S3: no products of lower energy found
2 CuS + Hg -> Cu2S + HgS   -20 ± 16 kJ/mol
2 CeF4 + V -> 2 CeF3 + VF2   -462 ± 20 kJ/mol
LuI3 + 3 Cs -> Lu + 3 CsI   -487 ± 13 kJ/mol
5 WCl6 + 6 Nb -> 2 W + 6 NbCl4 + 3 WCl2   -1897 ± 80 kJ/mol
3 TiF4 + 2 Tl -> 2 TiF3 + Tl2TiF6   -211 ± 30 kJ/mol
RbBr + Sn: no products of lower energy found
HfBr4 + EuBr2: no products of lower energy found
LaF3 + NiF2: no products of lower energy found


Eu–F compounds (±3 kJ/mol per atom of the compound)

- EuF2: F per Eu 2.00, formation energy per Eu -1205 kJ/mol, formation energy per F -603 kJ/mol
- EuF3: F per Eu 3.00, formation energy per Eu -1609 kJ/mol, formation energy per F -536 kJ/mol

2 EuF2 + F2 -> 2 EuF3: -807 ± 15 kJ/mol, or -403 per F


Mixtures of solids and their lowest-energy products at 0 K

EuF3 + In: no products of lower energy found

2 FeF3 + 3 Sr -> 2 Fe + 3 SrF2
Formation energies (eV): FeF3 -10.33; Sr 0.00; Fe 0.00; SrF2 -12.77.
ΔE = 2×(0.00) + 3×(-12.77) − 2×(-10.33) − 3×(0.00) = -17.65 ± 0.2 eV

PdF4 + FeF3: no products of lower energy found

RuS2 + PtS: no products of lower energy found

SnF2 + TbF3: no products of lower energy found

RbF + Cd: no products of lower energy found